## Crystal structures (calculated, ±0.05 eV/atom)

### K2RuN3Cl3O5
Space group P-1 (No. 2), 28 atoms in the conventional cell
Cell: a = 6.821 Å, b = 7.569 Å, c = 10.119 Å, α = 90.25 °, β = 103.48 °, γ = 90.52 °
K ×2 at 0.7802 0.7533 0.0276
K ×2 at 0.6029 0.2540 0.6301
Ru ×2 at 0.1122 0.7527 0.7360
N ×2 at 0.2959 0.9522 0.6923
N ×2 at 0.6880 0.4373 0.2971
N ×2 at 0.0044 0.2574 0.4368
Cl ×2 at 0.1098 0.0279 0.2124
Cl ×2 at 0.2922 0.7683 0.9610
Cl ×2 at 0.0934 0.4763 0.2025
O ×2 at 0.6147 0.5450 0.2099
O ×2 at 0.6490 0.4452 0.4111
O ×2 at 0.3319 0.9555 0.5775
O ×2 at 0.0620 0.2629 0.5521
O ×2 at 0.3627 0.0700 0.7745
Volume 254.0 Å³ per formula unit, formation energy -0.898 eV/atom

### MgV4Sb2P6O24
Space group P1 (No. 1), 37 atoms in the conventional cell
Cell: a = 8.578 Å, b = 8.584 Å, c = 9.083 Å, α = 61.85 °, β = 89.97 °, γ = 60.11 °
Mg ×1 at 0.2543 0.4916 0.7622
V ×1 at 0.1406 0.7212 0.4202
V ×1 at 0.3697 0.2607 0.1074
V ×1 at 0.6507 0.7002 0.9565
V ×1 at 0.8506 0.2969 0.5497
Sb ×1 at 0.0108 0.9742 0.0403
Sb ×1 at 0.5205 0.9584 0.5583
P ×1 at 0.4616 0.7843 0.2455
P ×1 at 0.7539 0.2143 0.2494
P ×1 at 0.0295 0.5083 0.2459
P ×1 at 0.9491 0.5032 0.7437
P ×1 at 0.2498 0.8003 0.7480
P ×1 at 0.5469 0.2068 0.7419
O ×1 at 0.5148 0.2089 0.9071
O ×1 at 0.1167 0.3684 0.9079
O ×1 at 0.2519 0.8398 0.2220
O ×1 at 0.2788 0.6022 0.9109
O ×1 at 0.5900 0.5596 0.4008
O ×1 at 0.4616 0.9444 0.2746
O ×1 at 0.9089 0.0279 0.2267
O ×1 at 0.5935 0.1849 0.2766
O ×1 at 0.9982 0.6331 0.5934
O ×1 at 0.2165 0.3218 0.2704
O ×1 at 0.8957 0.3731 0.7190
O ×1 at 0.2286 0.7747 0.5958
O ×1 at 0.8497 0.1780 0.4127
O ×1 at 0.0621 0.6840 0.2265
O ×1 at 0.7678 0.6769 0.7570
O ×1 at 0.9650 0.4406 0.4050
O ×1 at 0.4375 0.7939 0.7610
O ×1 at 0.0968 0.0066 0.7266
O ×1 at 0.5557 0.0129 0.7531
O ×1 at 0.3689 0.4058 0.5923
O ×1 at 0.6995 0.4172 0.0805
O ×1 at 0.7315 0.1779 0.7192
O ×1 at 0.8818 0.6296 0.0720
O ×1 at 0.4903 0.8177 0.0699
Volume 486.7 Å³ per formula unit, formation energy -2.348 eV/atom

### Ta2WTc
Space group Fm-3m (No. 225), 16 atoms in the conventional cell
Cell: a = 6.381 Å
Ta ×8 at 0.7500 0.7500 0.7500
Tc ×4 at 0.0000 0.0000 0.0000
W ×4 at 0.5000 0.5000 0.5000
Volume 65.0 Å³ per formula unit, formation energy -0.299 eV/atom
Same arrangement of atoms: Ti2ReIr, GdAg2Cd, LiMgAu2, NbOs2Ga

* * *

## Crystal structures (±5 kJ/mol per atom)

### H3BOF4
Space group P-1 (No. 2), 18 atoms in the conventional cell
Cell: a = 4.555 Å, b = 5.915 Å, c = 6.253 Å, α = 79.73 °, β = 79.32 °, γ = 86.70 °
B ×2; neighbours 4 F at 1.37–1.41 Å
H ×2; neighbours 1 O at 0.99 Å
H ×2; neighbours 1 O at 0.99 Å
H ×2; neighbours 1 O at 0.99 Å
O ×2; neighbours 3 H at 0.99 Å
F ×2; neighbours 1 B at 1.40 Å
F ×2; neighbours 1 B at 1.41 Å
F ×2; neighbours 1 B at 1.41 Å
F ×2; neighbours 1 B at 1.37 Å
Volume 81.4 Å³ per formula unit, formation energy -1898 kJ/mol

### Co4GaGe3
Space group R3 (No. 146), 24 atoms in the conventional cell
Cell: a = 6.484 Å, c = 8.061 Å
Ga ×3; neighbours 7 Co at 2.43–2.57 Å, 6 Ge at 2.83 Å
Co ×3; neighbours 6 Ge at 2.38–2.58 Å, 1 Ga at 2.43 Å, 6 Co at 2.78–2.86 Å
Co ×9; neighbours 5 Ge at 2.35–2.60 Å, 2 Ga at 2.43–2.57 Å, 6 Co at 2.78–2.86 Å
Ge ×9; neighbours 7 Co at 2.35–2.60 Å, 2 Ga at 2.83 Å, 2 Ge at 2.86 Å
Volume 97.8 Å³ per formula unit, formation energy -194 kJ/mol

### Na5Ti3F14
Space group P2_1 (No. 4), 44 atoms in the conventional cell
Cell: a = 7.462 Å, b = 10.239 Å, c = 7.478 Å, β = 90.33 °
Na ×2; neighbours 6 F at 2.40–2.60 Å
Na ×2; neighbours 7 F at 2.17–2.49 Å
Na ×2; neighbours 7 F at 2.17–2.49 Å
Na ×2; neighbours 7 F at 2.26–2.77 Å
Na ×2; neighbours 7 F at 2.28–2.84 Å
Ti ×2; neighbours 6 F at 1.86–2.00 Å
Ti ×2; neighbours 6 F at 1.91–2.01 Å
Ti ×2; neighbours 6 F at 1.91–2.00 Å
F ×2; neighbours 1 Ti at 1.86 Å, 2 Na at 2.17–2.77 Å
F ×2; neighbours 1 Ti at 1.86 Å, 2 Na at 2.17–2.84 Å
F ×2; neighbours 2 Ti at 2.00 Å, 2 Na at 2.49–2.54 Å
F ×2; neighbours 2 Ti at 2.00 Å, 2 Na at 2.49–2.50 Å
F ×2; neighbours 2 Ti at 1.99 Å, 2 Na at 2.45–2.55 Å
F ×2; neighbours 2 Ti at 2.00 Å, 2 Na at 2.45–2.51 Å
F ×2; neighbours 1 Ti at 1.99 Å, 3 Na at 2.31–2.45 Å
F ×2; neighbours 1 Ti at 1.99 Å, 3 Na at 2.28–2.45 Å
F ×2; neighbours 1 Ti at 1.94 Å, 3 Na at 2.27–2.56 Å
F ×2; neighbours 1 Ti at 1.91 Å, 2 Na at 2.25–2.35 Å
F ×2; neighbours 1 Ti at 1.93 Å, 3 Na at 2.27–2.60 Å
F ×2; neighbours 1 Ti at 1.91 Å, 2 Na at 2.25–2.35 Å
F ×2; neighbours 1 Ti at 1.98 Å, 3 Na at 2.29–2.44 Å
F ×2; neighbours 1 Ti at 1.99 Å, 3 Na at 2.26–2.40 Å
Volume 285.7 Å³ per formula unit, formation energy -7153 kJ/mol

### CoSeO4
Space group Pnma (No. 62), 24 atoms in the conventional cell
Cell: a = 8.998 Å, b = 6.703 Å, c = 4.857 Å
Co ×4; neighbours 6 O at 1.99–2.23 Å
Se ×4; neighbours 4 O at 1.62–1.66 Å
O ×4; neighbours 1 Se at 1.65 Å, 2 Co at 2.23 Å
O ×4; neighbours 1 Se at 1.66 Å, 2 Co at 2.09 Å
O ×8; neighbours 1 Se at 1.62 Å, 1 Co at 1.99 Å
Volume 73.2 Å³ per formula unit, formation energy -599 kJ/mol

### Dy5Rh6Sn18
Space group F-43m (No. 216), 116 atoms in the conventional cell
Cell: a = 13.758 Å
Dy ×4; neighbours 12 Sn at 3.41 Å, 6 Rh at 3.51 Å
Dy ×16; neighbours 10 Sn at 2.84–3.35 Å, 3 Rh at 2.99 Å, 3 Dy at 4.63 Å
Sn ×16; neighbours 3 Rh at 2.76 Å, 3 Dy at 3.11 Å, 3 Sn at 3.36 Å
Sn ×4
Sn ×48; neighbours 2 Rh at 2.65 Å, 3 Sn at 2.91–3.23 Å, 3 Dy at 3.35–3.41 Å
Sn ×4; neighbours 4 Dy at 2.84 Å
Rh ×24; neighbours 6 Sn at 2.65–2.76 Å, 3 Dy at 2.99–3.51 Å
Volume 651.0 Å³ per formula unit, formation energy -1738 kJ/mol
Same arrangement of atoms: Er5Rh6Sn18

### CaNb4O14
Space group P1 (No. 1), 19 atoms in the conventional cell
Cell: a = 7.261 Å, b = 7.267 Å, c = 7.401 Å, α = 62.46 °, β = 62.50 °, γ = 61.12 °
Ca ×1; neighbours 8 O at 2.43–2.82 Å
Nb ×1; neighbours 6 O at 1.81–2.12 Å
Nb ×1; neighbours 6 O at 1.84–2.17 Å
Nb ×1; neighbours 6 O at 1.85–2.17 Å
Nb ×1; neighbours 6 O at 1.84–2.16 Å
O ×1; neighbours 1 Ca at 2.64 Å
O ×1; neighbours 1 Ca at 2.64 Å
O ×1; neighbours 2 Nb at 1.85–2.13 Å, 1 Ca at 2.49 Å
O ×1; neighbours 2 Nb at 1.84–2.05 Å
O ×1; neighbours 2 Nb at 1.93–1.97 Å, 1 Ca at 2.80 Å
O ×1; neighbours 2 Nb at 2.12–2.17 Å
O ×1; neighbours 2 Nb at 1.89–1.92 Å
O ×1; neighbours 2 Nb at 1.87–2.07 Å, 1 Ca at 2.44 Å
O ×1; neighbours 2 Nb at 1.84–2.13 Å, 1 Ca at 2.52 Å
O ×1; neighbours 2 Nb at 1.81–2.17 Å
O ×1; neighbours 2 Nb at 1.95 Å, 1 Ca at 2.43 Å
O ×1; neighbours 2 Nb at 1.90–1.91 Å
O ×1; neighbours 2 Nb at 2.10–2.16 Å
O ×1; neighbours 2 Nb at 1.89–2.02 Å, 1 Ca at 2.82 Å
Volume 288.5 Å³ per formula unit, formation energy -3700 kJ/mol